Crystal structure (calculated, from a machine-learned potential, ±3 kJ/mol per atom)

### Ba2CaCo2CuF14
Space group C2/c (No. 15), 80 atoms in the conventional cell
Cell: a = 13.532 Å, b = 5.369 Å, c = 14.689 Å, β = 92.32 °
Ba ×8 at 0.3078 0.4307 0.8767; neighbours 12 F at 2.66–3.41 Å
Ca ×4 at 0.0000 0.4188 0.7500; neighbours 8 F at 2.25–2.48 Å
Co ×8 at 0.3795 0.4727 0.6226; neighbours 6 F at 1.84–1.99 Å
Cu ×4 at 0.0000 0.5000 0.5000; neighbours 6 F at 1.87–2.34 Å
F ×8 at 0.0071 0.9362 0.1550; neighbours 1 Co at 1.84 Å, 1 Ca at 2.37 Å, 1 Ba at 2.66 Å
F ×8 at 0.3641 0.2331 0.0441; neighbours 1 Co at 1.96 Å, 1 Cu at 2.34 Å, 2 Ba at 2.76–2.78 Å
F ×8 at 0.2517 0.9147 0.9074; neighbours 1 Co at 1.84 Å, 3 Ba at 2.75–3.41 Å
F ×8 at 0.4464 0.0627 0.8828; neighbours 1 Cu at 1.87 Å, 1 Ca at 2.25 Å, 1 Ba at 2.72 Å
F ×8 at 0.3407 0.6948 0.7237; neighbours 1 Co at 1.99 Å, 1 Ca at 2.48 Å, 2 Ba at 2.71–2.75 Å
F ×8 at 0.3750 0.1964 0.7064; neighbours 1 Co at 1.93 Å, 1 Ca at 2.33 Å, 2 Ba at 2.98–3.07 Å
F ×8 at 0.0829 0.2094 0.4854; neighbours 1 Cu at 1.94 Å, 1 Co at 1.95 Å, 1 Ba at 2.88 Å
Volume 266.6 Å³ per formula unit, formation energy -5883 kJ/mol